Relaxed crystal structures (calculated, machine-learned potential, ±0.05 eV per atom)

LiNiN
Space group P-6m2 (No. 187), 3 atoms in the conventional cell
Cell: a = 3.568 Å, c = 3.442 Å
Li ×1 at 0.3333 0.6667 0.0000; neighbours 3 N at 2.06 Å
Ni ×1 at 0.0000 0.0000 0.5000; neighbours 2 N at 1.72 Å
N ×1 at 0.0000 0.0000 0.0000; neighbours 2 Ni at 1.72 Å, 3 Li at 2.06 Å
Volume 38.0 Å³ per formula unit, formation energy -0.02 eV per formula unit

---

Li5Ni3N3
Space group P-62m (No. 189), 11 atoms in the conventional cell
Cell: a = 6.441 Å, c = 3.497 Å
Li ×2 at 0.6667 0.3333 0.5000; neighbours 3 N at 2.05 Å
Li ×3 at 0.0000 0.2634 0.5000; neighbours 3 N at 2.10–2.39 Å
Ni ×3 at 0.0000 0.6327 0.0000; neighbours 2 N at 1.75 Å
N ×3 at 0.0000 0.6344 0.5000; neighbours 2 Ni at 1.75 Å, 5 Li at 2.05–2.39 Å
Volume 125.7 Å³ per formula unit, formation energy -3.99 eV per formula unit

---

Li6Ni2N3
Space group Amm2 (No. 38), 22 atoms in the conventional cell
Cell: a = 3.539 Å, b = 11.099 Å, c = 6.354 Å
Li ×4 at 0.5000 0.3354 0.9948; neighbours 3 N at 1.99–2.08 Å
Li ×4 at 0.5000 0.1205 0.1366; neighbours 3 N at 2.00–2.51 Å
Li ×2 at 0.5000 0.0000 0.7078; neighbours 3 N at 2.11–2.14 Å
Li ×2 at 0.0000 0.0000 0.3752; neighbours 2 N at 1.77 Å
Ni ×4 at 0.0000 0.1802 0.8207; neighbours 2 N at 1.77 Å
N ×2 at 0.5000 0.5000 0.8708; neighbours 7 Li at 1.77–2.14 Å
N ×4 at 0.5000 0.1791 0.8210; neighbours 2 Ni at 1.77 Å, 5 Li at 2.06–2.51 Å
Volume 124.8 Å³ per formula unit, formation energy -3.87 eV per formula unit

---

Li3Sr3Ni4N4
Space group Immm (No. 71), 28 atoms in the conventional cell
Cell: a = 3.986 Å, b = 7.092 Å, c = 16.549 Å
Sr ×4 at 0.0000 0.5000 0.7811; neighbours 3 N at 2.62–2.66 Å
Sr ×2 at 0.0000 0.5000 0.0000; neighbours 4 N at 2.77 Å
Li ×4 at 0.5000 0.5000 0.6159; neighbours 2 N at 1.99 Å
Li ×2 at 0.0000 0.5000 0.5000; neighbours 2 N at 1.99 Å
Ni ×8 at 0.5000 0.2503 0.8805; neighbours 2 N at 1.77 Å
N ×4 at 0.5000 0.5000 0.8835; neighbours 2 Ni at 1.77 Å, 4 Sr at 2.62–2.77 Å
N ×4 at 0.5000 0.0000 0.8797; neighbours 2 Ni at 1.78 Å, 3 Li at 1.99 Å, 1 Sr at 2.66 Å
Volume 233.9 Å³ per formula unit, formation energy -7.12 eV per formula unit

---

Li24Sr10NiN15
Space group Cmmm (No. 65), 100 atoms in the conventional cell
Cell: a = 3.730 Å, b = 103.037 Å, c = 3.891 Å
Sr ×4 at 0.0000 0.9822 0.5000; neighbours 4 N at 2.62–2.68 Å
Sr ×4 at 0.5000 0.8824 0.5000; neighbours 4 N at 2.62–2.63 Å
Sr ×4 at 0.0000 0.7826 0.5000; neighbours 4 N at 2.62–2.63 Å
Sr ×4 at 0.5000 0.6829 0.5000; neighbours 4 N at 2.62–2.63 Å
Sr ×4 at 0.0000 0.5832 0.5000; neighbours 4 N at 2.62–2.63 Å
Li ×4 at 0.0000 0.9550 0.5000; neighbours 3 N at 2.10 Å
Li ×4 at 0.5000 0.8553 0.5000; neighbours 3 N at 2.09 Å
Li ×4 at 0.0000 0.7556 0.5000; neighbours 3 N at 2.09 Å
Li ×4 at 0.5000 0.6559 0.5000; neighbours 3 N at 2.09 Å
Li ×4 at 0.0000 0.5562 0.5000; neighbours 3 N at 2.09 Å
Li ×4 at 0.5000 0.9634 0.0000; neighbours 2 N at 1.95 Å
Li ×4 at 0.0000 0.8636 0.0000; neighbours 2 N at 1.95 Å
Li ×4 at 0.5000 0.7639 0.0000; neighbours 2 N at 1.95 Å
Li ×4 at 0.0000 0.6642 0.0000; neighbours 2 N at 1.95 Å
Li ×4 at 0.5000 0.5644 0.0000; neighbours 2 N at 1.95 Å
Li ×4 at 0.0000 0.8996 0.0000; neighbours 2 N at 1.86 Å
Li ×4 at 0.5000 0.7999 0.0000; neighbours 2 N at 1.86 Å
Ni ×2 at 0.5000 0.0000 0.0000; neighbours 2 N at 1.86 Å
N ×4 at 0.0000 0.9346 0.5000; neighbours 5 Li at 1.95–2.10 Å, 2 Sr at 2.62 Å
N ×4 at 0.5000 0.8349 0.5000; neighbours 5 Li at 1.95–2.11 Å, 2 Sr at 2.62 Å
N ×4 at 0.0000 0.7352 0.5000; neighbours 5 Li at 1.95–2.10 Å, 2 Sr at 2.62 Å
N ×4 at 0.5000 0.6354 0.5000; neighbours 5 Li at 1.95–2.10 Å, 2 Sr at 2.62 Å
N ×4 at 0.0000 0.5357 0.5000; neighbours 5 Li at 1.95–2.10 Å, 2 Sr at 2.62 Å
N ×2 at 0.0000 0.0000 0.0000; neighbours 2 Ni at 1.86 Å, 4 Sr at 2.68 Å
N ×4 at 0.5000 0.8996 0.0000; neighbours 2 Li at 1.86 Å, 4 Sr at 2.63 Å
N ×4 at 0.0000 0.7999 0.0000; neighbours 2 Li at 1.86 Å, 4 Sr at 2.63 Å
Volume 747.6 Å³ per formula unit, formation energy -26.20 eV per formula unit

---

LiNO3
Space group Cm (No. 8), 20 atoms in the conventional cell
Cell: a = 7.834 Å, b = 5.972 Å, c = 5.839 Å, β = 130.58 °
Li ×2 at 0.6201 0.0000 0.9933; neighbours 6 O at 2.03–2.34 Å
Li ×2 at 0.6677 0.5000 0.0916; neighbours 4 O at 1.97 Å
N ×2 at 0.2766 0.5000 0.6363; neighbours 1 O at 1.14 Å
N ×2 at 0.1150 0.0000 0.6406; neighbours 1 O at 1.14 Å
O ×4 at 0.4533 0.2634 0.9883; neighbours 1 O at 1.35 Å, 2 Li at 1.97–2.03 Å
O ×2 at 0.1116 0.5000 0.5902; neighbours 1 N at 1.14 Å, 1 Li at 2.31 Å
O ×4 at 0.2844 0.2368 0.9922; neighbours 1 O at 1.35 Å, 2 Li at 1.97–2.03 Å
O ×2 at 0.2317 0.0000 0.5883; neighbours 1 N at 1.14 Å, 1 Li at 2.34 Å
Volume 51.9 Å³ per formula unit, formation energy -2.40 eV per formula unit

---

LiN6O6
Space group Cc (No. 9), 52 atoms in the conventional cell
Cell: a = 10.727 Å, b = 4.314 Å, c = 13.614 Å, β = 103.48 °
Li ×4 at 0.4523 0.7032 0.9680; neighbours 3 O at 1.87–2.08 Å, 1 N at 2.00 Å
N ×4 at 0.5141 0.1531 0.7507; neighbours 2 O at 1.20 Å, 1 N at 1.51 Å
N ×4 at 0.1958 0.7122 0.0168; neighbours 2 N at 1.32–1.36 Å
N ×4 at 0.5134 0.8027 0.7502; neighbours 2 O at 1.19–1.20 Å, 1 N at 1.51 Å
N ×4 at 0.2896 0.8732 0.9941; neighbours 2 N at 1.32–1.37 Å, 1 Li at 2.00 Å
N ×4 at 0.2858 0.1912 0.9888; neighbours 1 O at 1.29 Å, 2 N at 1.37–1.40 Å
N ×4 at 0.2022 0.3967 0.0206; neighbours 1 O at 1.28 Å, 2 N at 1.36–1.40 Å
O ×4 at 0.6202 0.2551 0.7786; neighbours 1 N at 1.20 Å
O ×4 at 0.9081 0.2444 0.2227; neighbours 1 N at 1.20 Å
O ×4 at 0.3764 0.3065 0.9527; neighbours 1 N at 1.29 Å, 1 Li at 1.89 Å
O ×4 at 0.5200 0.6959 0.6710; neighbours 1 N at 1.19 Å
O ×4 at 0.1135 0.2641 0.0544; neighbours 1 N at 1.28 Å, 1 Li at 1.87 Å
O ×4 at 0.0066 0.8023 0.3307; neighbours 1 N at 1.20 Å, 1 Li at 2.08 Å
Volume 153.2 Å³ per formula unit, formation energy 3.11 eV per formula unit

---

LiN6O6
Space group P-1 (No. 2), 13 atoms in the conventional cell
Cell: a = 3.661 Å, b = 6.068 Å, c = 9.019 Å, α = 78.14 °, β = 83.33 °, γ = 77.83 °
Li ×1 at 0.0000 0.0000 0.0000; neighbours 4 O at 1.95 Å, 2 N at 2.44 Å
N ×2 at 0.3785 0.0743 0.5692; neighbours 2 O at 1.18 Å
N ×2 at 0.1161 0.6125 0.1503; neighbours 1 N at 1.09 Å, 1 Li at 2.44 Å
N ×2 at 0.8094 0.5491 0.7700; neighbours 1 N at 1.09 Å
O ×2 at 0.1672 0.9705 0.6503; neighbours 1 N at 1.19 Å
O ×2 at 0.5337 0.9543 0.9364; neighbours 1 O at 1.35 Å, 2 Li at 1.95 Å
O ×2 at 0.5412 0.7445 0.4385; neighbours 1 N at 1.18 Å
Volume 191.1 Å³ per formula unit, formation energy -3.36 eV per formula unit

* * *

Relaxed crystal structure (±0.03 eV per atom)

### LiNO3
Space group P1 (No. 1), 5 atoms in the conventional cell
Cell: a = 3.259 Å, b = 3.262 Å, c = 5.892 Å, α = 94.35 °, β = 102.23 °, γ = 112.20 °
Li ×1 at 0.8113 0.9831 0.0968; neighbours 5 O at 1.95–2.24 Å
N ×1 at 0.1089 0.1133 0.6284; neighbours 2 O at 1.20–1.36 Å
O ×1 at 0.4813 0.3933 0.8018; neighbours 1 N at 1.36 Å, 1 O at 1.44 Å, 1 Li at 2.24 Å
O ×1 at 0.1750 0.1959 0.4412; neighbours 1 N at 1.20 Å, 1 Li at 2.04 Å
O ×1 at 0.4235 0.3144 0.0318; neighbours 1 O at 1.44 Å, 3 Li at 1.95–2.02 Å
Volume 55.8 Å³ per formula unit, formation energy -2.81 eV per formula unit